Crystal structures (calculated, machine-learned potential, ±1.2 kcal/mol per atom)

### Co3B7O13F
Space group R3c (No. 161), 144 atoms in the conventional cell
Cell: a = 8.457 Å, c = 20.996 Å
Co ×18 at 0.0531 0.5266 0.4936; neighbours 4 O at 2.04–2.08 Å, 1 F at 2.13 Å
B ×18 at 0.1652 0.3287 0.5858; neighbours 4 O at 1.45–1.49 Å
B ×18 at 0.1023 0.2044 0.4743; neighbours 4 O at 1.43–1.54 Å
B ×6 at 0.0000 0.0000 0.6054; neighbours 3 O at 1.37 Å
O ×6 at 0.0000 0.0000 0.4917; neighbours 3 B at 1.54 Å
O ×18 at 0.9974 0.8374 0.6080; neighbours 2 B at 1.37–1.49 Å, 1 Co at 2.08 Å
O ×18 at 0.7348 0.0275 0.4663; neighbours 2 B at 1.43–1.46 Å, 1 Co at 2.04 Å
O ×18 at 0.0243 0.2231 0.4151; neighbours 2 B at 1.45 Å, 1 Co at 2.04 Å
O ×18 at 0.2297 0.9211 0.5241; neighbours 2 B at 1.44 Å, 1 Co at 2.06 Å
F ×6 at 0.3333 0.6667 0.4662; neighbours 3 Co at 2.13 Å
Volume 216.7 Å³ per formula unit, formation energy -1347 kcal/mol

---

### FeCo2B
Space group Pnma (No. 62), 16 atoms in the conventional cell
Cell: a = 5.313 Å, b = 6.500 Å, c = 4.417 Å
Fe ×4 at 0.5221 0.2500 0.8744; neighbours 3 B at 2.13–2.51 Å, 10 Co at 2.46–2.77 Å, 4 Fe at 2.87–3.44 Å
Co ×8 at 0.6805 0.0543 0.3516; neighbours 3 B at 2.04–2.25 Å, 6 Co at 2.43–2.80 Å, 5 Fe at 2.46–2.77 Å
B ×4 at 0.8865 0.2500 0.0804; neighbours 6 Co at 2.04–2.25 Å, 3 Fe at 2.13–2.51 Å
Volume 38.1 Å³ per formula unit, formation energy -17 kcal/mol

---

### CoFeBO4
Space group Pnma (No. 62), 28 atoms in the conventional cell
Cell: a = 9.247 Å, b = 3.087 Å, c = 9.377 Å
Fe ×4 at 0.3825 0.7500 0.9320; neighbours 6 O at 1.98–2.11 Å
Co ×4 at 0.3966 0.7500 0.3125; neighbours 6 O at 2.00–2.17 Å
B ×4 at 0.3338 0.7500 0.6279; neighbours 3 O at 1.34–1.40 Å
O ×4 at 0.4787 0.7500 0.6284; neighbours 1 B at 1.34 Å, 2 Co at 2.00 Å
O ×4 at 0.2570 0.7500 0.7556; neighbours 1 B at 1.39 Å, 1 Fe at 2.02 Å, 2 Co at 2.16 Å
O ×4 at 0.2576 0.7500 0.4991; neighbours 1 B at 1.40 Å, 2 Fe at 2.11 Å, 1 Co at 2.17 Å
O ×4 at 0.4928 0.7500 0.1151; neighbours 3 Fe at 1.98–2.00 Å, 1 Co at 2.05 Å
Volume 66.9 Å³ per formula unit, formation energy -316 kcal/mol

---

### Fe4CoB2P
Space group I4/mcm (No. 140), 32 atoms in the conventional cell
Cell: a = 5.388 Å, c = 10.427 Å
Fe ×16 at 0.6689 0.1689 0.3594; neighbours 3 B at 2.16–2.17 Å, 2 P at 2.30 Å, 2 Co at 2.48 Å, 9 Fe at 2.57–2.93 Å
Co ×4 at 0.5000 0.5000 0.0000; neighbours 4 B at 2.15 Å, 8 Fe at 2.48 Å, 2 P at 2.61 Å
B ×8 at 0.8795 0.3795 0.5000; neighbours 1 B at 1.84 Å, 2 Co at 2.15 Å, 6 Fe at 2.16–2.17 Å
P ×4 at 0.0000 0.0000 0.2500; neighbours 8 Fe at 2.30 Å, 2 Co at 2.61 Å
Volume 75.7 Å³ per formula unit, formation energy -57 kcal/mol
Same arrangement of atoms: MnFe4B2Si, Fe4CoB2Si, MnFe4B2P

---

### GdCo3B2
Space group P6/mmm (No. 191), 6 atoms in the conventional cell
Cell: a = 5.035 Å, c = 3.008 Å
Gd ×1 at 0.0000 0.0000 0.0000; neighbours 6 B at 2.91 Å, 12 Co at 2.93 Å, 2 Gd at 3.01 Å
Co ×3 at 0.5000 0.0000 0.5000; neighbours 4 B at 2.09 Å, 6 Co at 2.52–3.01 Å, 4 Gd at 2.93 Å
B ×2 at 0.3333 0.6667 0.0000; neighbours 6 Co at 2.09 Å, 3 Gd at 2.91 Å
Volume 66.1 Å³ per formula unit, formation energy -59 kcal/mol
Same arrangement of atoms: UFe3B2, ScCo3B2, CeIr3B2, HoCo3B2

---

### Gd2CoB3
Space group P-6m2 (No. 187), 6 atoms in the conventional cell
Cell: a = 3.398 Å, c = 8.176 Å
Gd ×2 at 0.3333 0.6667 0.7644; neighbours 9 B at 2.75–2.92 Å, 3 Co at 2.92 Å, 8 Gd at 3.40–4.32 Å
Co ×1 at 0.6667 0.3333 0.5000; neighbours 3 B at 1.96 Å, 6 Gd at 2.92 Å, 6 Co at 3.40 Å
B ×1 at 0.6667 0.3333 0.0000; neighbours 3 B at 1.96 Å, 6 Gd at 2.75 Å
B ×1 at 0.0000 0.0000 0.5000; neighbours 3 Co at 1.96 Å, 6 Gd at 2.92 Å
B ×1 at 0.0000 0.0000 0.0000; neighbours 3 B at 1.96 Å, 6 Gd at 2.75 Å
Volume 81.7 Å³ per formula unit, formation energy -52 kcal/mol

---

### GdCoNi3B
Space group P6/mmm (No. 191), 12 atoms in the conventional cell
Cell: a = 4.997 Å, c = 6.955 Å
Gd ×1 at 0.0000 0.0000 0.0000; neighbours 6 Co at 2.89 Å, 12 Ni at 3.22 Å, 2 Gd at 3.48 Å
Gd ×1 at 0.0000 0.0000 0.5000; neighbours 6 B at 2.89 Å, 12 Ni at 2.89 Å, 2 Gd at 3.48 Å
Co ×2 at 0.6667 0.3333 0.0000; neighbours 6 Ni at 2.49 Å, 3 Co at 2.89 Å, 3 Gd at 2.89 Å
Ni ×6 at 0.5000 0.5000 0.7075; neighbours 2 B at 2.04 Å, 2 Co at 2.49 Å, 5 Ni at 2.50–2.89 Å, 4 Gd at 2.89–3.22 Å
B ×2 at 0.6667 0.3333 0.5000; neighbours 6 Ni at 2.04 Å, 3 Gd at 2.89 Å
Volume 75.2 Å³ per formula unit, formation energy -51 kcal/mol

---

### GdCo2Ni2B
Space group Cmm2 (No. 35), 24 atoms in the conventional cell
Cell: a = 4.987 Å, b = 8.652 Å, c = 6.902 Å
Gd ×2 at 0.5000 0.5000 0.9981; neighbours 10 Ni at 2.86–3.20 Å, 8 Co at 3.18–3.22 Å, 2 Gd at 3.44–3.46 Å
Gd ×2 at 0.0000 0.0000 0.4995; neighbours 8 Co at 2.87–2.90 Å, 6 B at 2.88 Å, 4 Ni at 2.89 Å, 2 Gd at 3.44–3.46 Å
Co ×2 at 0.0000 0.5000 0.2939; neighbours 2 B at 2.03 Å, 6 Ni at 2.47–2.50 Å, 1 Co at 2.85 Å, 4 Gd at 2.87–3.22 Å
Co ×4 at 0.2500 0.2500 0.7128; neighbours 2 B at 2.05 Å, 3 Ni at 2.46–2.93 Å, 4 Co at 2.49 Å, 4 Gd at 2.90–3.18 Å
Co ×2 at 0.0000 0.5000 0.7071; neighbours 2 B at 2.03 Å, 2 Ni at 2.45 Å, 5 Co at 2.50–2.85 Å, 4 Gd at 2.88–3.20 Å
Ni ×4 at 0.0000 0.3385 0.9990; neighbours 4 Co at 2.45–2.47 Å, 5 Ni at 2.48–2.93 Å, 3 Gd at 2.86–2.93 Å
Ni ×4 at 0.2500 0.2500 0.2886; neighbours 2 B at 2.05 Å, 4 Ni at 2.48–2.49 Å, 3 Co at 2.50–2.93 Å, 4 Gd at 2.89–3.20 Å
B ×4 at 0.0000 0.3330 0.5006; neighbours 4 Co at 2.03–2.05 Å, 2 Ni at 2.05 Å, 3 Gd at 2.88 Å
Volume 74.4 Å³ per formula unit, formation energy -47 kcal/mol